## Relaxed crystal structures (calculated, ±0.07 eV per atom)

Th2Fe17
Space group R-3m (No. 166), 57 atoms in the conventional cell
Cell: a = 8.532 Å, c = 12.542 Å
Th ×6 at 0.6667 0.3333 0.6745; neighbours 19 Fe at 3.05–3.29 Å, 4 Th at 3.98–4.93 Å
Fe ×6 at 0.6667 0.3333 0.4285; neighbours 13 Fe at 2.39–2.75 Å, 1 Th at 3.08 Å
Fe ×9 at 0.8333 0.6667 0.1667; neighbours 10 Fe at 2.45–2.62 Å, 2 Th at 3.29 Å
Fe ×18 at 0.6234 0.6667 0.6667; neighbours 10 Fe at 2.45–2.75 Å, 2 Th at 3.05 Å
Fe ×18 at 0.8342 0.1658 0.8246; neighbours 9 Fe at 2.46–2.67 Å, 3 Th at 3.11–3.25 Å
Volume 263.6 Å³ per formula unit, formation energy -0.04 eV per formula unit

---

AlTaP2SO12
Space group Cc (No. 9), 68 atoms in the conventional cell
Cell: a = 14.637 Å, b = 8.435 Å, c = 8.714 Å, β = 124.48 °
Ta ×4 at 0.3898 0.2588 0.9196; neighbours 6 O at 1.88–2.08 Å
Al ×4 at 0.1110 0.2521 0.0691; neighbours 6 O at 1.83–1.97 Å
P ×4 at 0.5139 0.4696 0.7552; neighbours 4 O at 1.48–1.57 Å
P ×4 at 0.1401 0.4096 0.7616; neighbours 4 O at 1.49–1.57 Å
S ×4 at 0.3531 0.8847 0.7468; neighbours 4 O at 1.44–1.49 Å
O ×4 at 0.5837 0.5759 0.9181; neighbours 1 P at 1.49 Å, 1 Al at 1.87 Å
O ×4 at 0.4563 0.8217 0.9010; neighbours 1 S at 1.44 Å, 1 Al at 1.97 Å
O ×4 at 0.6494 0.8739 0.9382; neighbours 1 P at 1.50 Å, 1 Al at 1.84 Å
O ×4 at 0.9242 0.9320 0.0836; neighbours 1 P at 1.56 Å, 1 Ta at 1.90 Å
O ×4 at 0.0346 0.6700 0.0937; neighbours 1 P at 1.56 Å, 1 Ta at 1.93 Å
O ×4 at 0.8418 0.6328 0.0688; neighbours 1 S at 1.47 Å, 1 Ta at 2.08 Å
O ×4 at 0.0760 0.1310 0.2050; neighbours 1 P at 1.48 Å, 1 Al at 1.84 Å
O ×4 at 0.1385 0.4177 0.2261; neighbours 1 P at 1.49 Å, 1 Al at 1.83 Å
O ×4 at 0.2621 0.1889 0.2404; neighbours 1 S at 1.44 Å, 1 Al at 1.92 Å
O ×4 at 0.4391 0.3618 0.7879; neighbours 1 P at 1.57 Å, 1 Ta at 1.88 Å
O ×4 at 0.3485 0.0592 0.7675; neighbours 1 S at 1.49 Å, 1 Ta at 2.01 Å
O ×4 at 0.2379 0.3277 0.7673; neighbours 1 P at 1.57 Å, 1 Ta at 1.92 Å
Volume 221.7 Å³ per formula unit, formation energy -43.60 eV per formula unit

---

TcC4IO4
Space group P2_1/c (No. 14), 80 atoms in the conventional cell
Cell: a = 9.961 Å, b = 11.988 Å, c = 12.834 Å, β = 107.55 °
Tc ×4 at 0.8346 0.1307 0.7921; neighbours 4 C at 1.92–2.01 Å, 2 I at 2.80 Å
Tc ×4 at 0.3931 0.3732 0.1861; neighbours 4 C at 1.91–2.02 Å, 2 I at 2.82 Å
C ×4 at 0.0214 0.9591 0.2368; neighbours 1 O at 1.15 Å, 1 Tc at 1.92 Å
C ×4 at 0.8257 0.4712 0.4129; neighbours 1 O at 1.14 Å, 1 Tc at 2.00 Å
C ×4 at 0.3999 0.4726 0.3144; neighbours 1 O at 1.13 Å, 1 Tc at 2.02 Å
C ×4 at 0.0262 0.7219 0.6077; neighbours 1 O at 1.15 Å, 1 Tc at 1.92 Å
C ×4 at 0.1647 0.7325 0.8327; neighbours 1 O at 1.13 Å, 1 Tc at 2.01 Å
C ×4 at 0.2477 0.2861 0.2147; neighbours 1 O at 1.15 Å, 1 Tc at 1.91 Å
C ×4 at 0.6106 0.7282 0.9389; neighbours 1 O at 1.14 Å, 1 Tc at 2.00 Å
C ×4 at 0.7494 0.9661 0.4099; neighbours 1 O at 1.14 Å, 1 Tc at 1.93 Å
I ×4 at 0.6119 0.2460 0.3257; neighbours 2 Tc at 2.81 Å
I ×4 at 0.3816 0.9941 0.3502; neighbours 2 Tc at 2.80–2.83 Å
O ×4 at 0.6177 0.7873 0.0096; neighbours 1 C at 1.14 Å
O ×4 at 0.0655 0.5122 0.2462; neighbours 1 C at 1.15 Å
O ×4 at 0.8421 0.7348 0.2702; neighbours 1 C at 1.15 Å
O ×4 at 0.8387 0.2104 0.0977; neighbours 1 C at 1.13 Å
O ×4 at 0.8223 0.5301 0.4816; neighbours 1 C at 1.14 Å
O ×4 at 0.9429 0.7246 0.0474; neighbours 1 C at 1.15 Å
O ×4 at 0.8362 0.0197 0.4663; neighbours 1 C at 1.14 Å
O ×4 at 0.5988 0.0270 0.1130; neighbours 1 C at 1.13 Å
Volume 182.6 Å³ per formula unit, formation energy -8.14 eV per formula unit

---

Mg2LuTi3S8
Space group R-3m (No. 166), 42 atoms in the conventional cell
Cell: a = 7.346 Å, c = 18.490 Å
Lu ×3 at 0.6667 0.3333 0.8333; neighbours 6 S at 2.64 Å
Mg ×6 at 0.0000 0.0000 0.8725; neighbours 4 S at 2.42–2.44 Å
Ti ×9 at 0.5000 0.0000 0.0000; neighbours 6 S at 2.50–2.52 Å
S ×6 at 0.0000 0.0000 0.7408; neighbours 1 Mg at 2.44 Å, 3 Ti at 2.52 Å
S ×18 at 0.5074 0.0147 0.7420; neighbours 1 Mg at 2.42 Å, 2 Ti at 2.50 Å, 1 Lu at 2.64 Å
Volume 288.0 Å³ per formula unit, formation energy -23.60 eV per formula unit

## Relaxed crystal structures (±0.05 eV/atom)

### La2WO6
Space group P2/c (No. 13), 36 atoms in the conventional cell
Cell: a = 7.862 Å, b = 5.584 Å, c = 11.845 Å, β = 102.95 °
La ×2 at 0.0000 0.7343 0.2500; neighbours 8 O at 2.37–2.70 Å
La ×4 at 0.1955 0.2053 0.0756; neighbours 8 O at 2.36–3.05 Å
La ×2 at 0.5000 0.6855 0.2500; neighbours 8 O at 2.47–2.65 Å
W ×4 at 0.2788 0.2473 0.3881; neighbours 6 O at 1.84–2.10 Å
O ×4 at 0.0688 0.0307 0.3971; neighbours 1 W at 2.07 Å, 3 La at 2.38–2.50 Å
O ×4 at 0.1374 0.4897 0.4285; neighbours 1 W at 1.88 Å, 3 La at 2.41–3.05 Å
O ×4 at 0.2243 0.4597 0.2376; neighbours 1 W at 2.10 Å, 3 La at 2.36–2.48 Å
O ×4 at 0.2925 0.0012 0.2765; neighbours 1 W at 1.93 Å, 3 La at 2.47–2.70 Å
O ×4 at 0.3575 0.8510 0.0402; neighbours 1 W at 1.85 Å, 2 La at 2.44–2.65 Å
O ×4 at 0.4994 0.3610 0.3923; neighbours 1 W at 1.84 Å, 2 La at 2.48–2.50 Å
Volume 126.7 Å³ per formula unit, formation energy -3.238 eV/atom

### Er2SbO2
Space group I4/mmm (No. 139), 10 atoms in the conventional cell
Cell: a = 3.788 Å, c = 12.955 Å
Er ×4 at 0.5000 0.5000 0.8362; neighbours 4 O at 2.20 Å, 4 Sb at 3.42 Å
Sb ×2 at 0.5000 0.5000 0.5000; neighbours 8 Er at 3.42 Å
O ×4 at 0.5000 0.0000 0.7500; neighbours 4 Er at 2.20 Å
Volume 93.0 Å³ per formula unit, formation energy -2.995 eV/atom

### Hg3H6C2Sb3NSe8
Space group C2 (No. 5), 92 atoms in the conventional cell
Cell: a = 16.360 Å, b = 10.422 Å, c = 11.730 Å, β = 94.16 °
Hg ×2 at 0.5000 0.4803 0.0000; neighbours 4 Se at 2.62–2.72 Å
Hg ×2 at 0.5000 0.9766 0.0000; neighbours 4 Se at 2.68 Å
Hg ×4 at 0.3764 0.7384 0.1842; neighbours 4 Se at 2.55–2.71 Å
Hg ×4 at 0.3644 0.2312 0.8282; neighbours 4 Se at 2.61–2.73 Å
Sb ×4 at 0.4814 0.4454 0.3365; neighbours 3 Se at 2.58–2.67 Å
Sb ×4 at 0.4740 0.9628 0.6538; neighbours 3 Se at 2.51–2.62 Å
Sb ×4 at 0.7429 0.9982 0.9919; neighbours 3 Se at 2.56–2.59 Å
H ×4 at 0.2761 0.1258 0.3295; neighbours 1 C at 1.09 Å
H ×4 at 0.8288 0.1667 0.6551; neighbours 1 C at 1.10 Å
H ×4 at 0.2283 0.9297 0.5718; neighbours 1 C at 1.09 Å
H ×4 at 0.1972 0.0608 0.2349; neighbours 1 C at 1.09 Å
H ×4 at 0.1873 0.0872 0.5478; neighbours 1 C at 1.10 Å
H ×4 at 0.7086 0.0545 0.4753; neighbours 1 C at 1.09 Å
C ×4 at 0.2130 0.0899 0.3227; neighbours 3 H at 1.09 Å, 1 N at 1.45 Å
C ×4 at 0.2293 0.0148 0.5180; neighbours 3 H at 1.09 Å, 1 N at 1.46 Å
Se ×2 at 0.5000 0.6107 0.5000; neighbours 2 Sb at 2.58 Å
Se ×2 at 0.5000 0.1351 0.5000; neighbours 2 Sb at 2.60 Å
Se ×4 at 0.5218 0.6135 0.1896; neighbours 1 Sb at 2.58 Å, 2 Hg at 2.62–2.71 Å
Se ×4 at 0.5119 0.1281 0.8175; neighbours 1 Sb at 2.62 Å, 2 Hg at 2.65–2.68 Å
Se ×4 at 0.3818 0.8847 0.3590; neighbours 1 Sb at 2.51 Å, 1 Hg at 2.55 Å
Se ×4 at 0.3671 0.3542 0.6231; neighbours 1 N at 1.83 Å, 1 Sb at 2.67 Å, 1 Hg at 2.73 Å
Se ×4 at 0.7571 0.0642 0.2024; neighbours 1 Sb at 2.56 Å, 2 Hg at 2.65–2.69 Å
Se ×4 at 0.3665 0.8264 0.9702; neighbours 1 Sb at 2.59 Å, 2 Hg at 2.67–2.69 Å
Se ×4 at 0.3637 0.3387 0.0290; neighbours 1 Sb at 2.59 Å, 2 Hg at 2.61–2.72 Å
N ×4 at 0.2104 0.9802 0.3987; neighbours 2 C at 1.45 Å, 1 Se at 1.83 Å
Volume 498.7 Å³ per formula unit, formation energy -0.130 eV/atom

### Zn2Mn3O8
Space group C2/m (No. 12), 26 atoms in the conventional cell
Cell: a = 9.730 Å, b = 5.669 Å, c = 4.894 Å, β = 102.09 °
Mn ×2 at 0.5000 0.5000 0.5000; neighbours 6 O at 1.88–1.90 Å
Mn ×4 at 0.5000 0.2444 0.0000; neighbours 6 O at 1.85–1.93 Å, 1 Mn at 2.77 Å
Zn ×4 at 0.2914 0.0000 0.3992; neighbours 5 O at 1.95–2.13 Å
O ×4 at 0.6063 0.0000 0.9039; neighbours 2 Mn at 1.85 Å, 1 Zn at 1.95 Å
O ×4 at 0.1016 0.0000 0.8710; neighbours 3 Mn at 1.88–1.93 Å
O ×8 at 0.3857 0.7267 0.6332; neighbours 2 Mn at 1.90 Å, 2 Zn at 2.03–2.13 Å
Volume 132.0 Å³ per formula unit, formation energy -1.859 eV/atom